# Crystal structures (calculated, ±0.05 eV per atom)

MgCe2Cd
Space group Fm-3m (No. 225), 16 atoms in the conventional cell
Cell: a = 7.725 Å
Ce ×8; neighbours 4 Cd at 3.34 Å, 4 Mg at 3.34 Å, 6 Ce at 3.86 Å
Mg ×4; neighbours 8 Ce at 3.34 Å
Cd ×4; neighbours 8 Ce at 3.34 Å
Volume 115.2 Å³ per formula unit, formation energy -0.78 eV per formula unit
Same arrangement of atoms: Lu2ZnTl, Yb2ZnGe, Pu2HgSn, Ce2HgPb

NiH2SO5
Space group C2/c (No. 15), 36 atoms in the conventional cell
Cell: a = 6.759 Å, b = 7.607 Å, c = 7.363 Å, β = 117.00 °
Ni ×4; neighbours 6 O at 2.02–2.10 Å
H ×8; neighbours 1 O at 0.99 Å
S ×4; neighbours 4 O at 1.46–1.48 Å
O ×8; neighbours 1 S at 1.46 Å, 1 Ni at 2.03 Å
O ×8; neighbours 1 S at 1.48 Å, 1 Ni at 2.02 Å
O ×4; neighbours 2 H at 0.99 Å, 2 Ni at 2.10 Å
Volume 84.3 Å³ per formula unit, formation energy -12.97 eV per formula unit

RbCrI3
Space group C2/c (No. 15), 40 atoms in the conventional cell
Cell: a = 13.517 Å, b = 7.916 Å, c = 14.212 Å, β = 97.35 °
Rb ×8; neighbours 10 I at 3.60–4.55 Å
Cr ×4; neighbours 6 I at 2.74–3.14 Å
Cr ×4; neighbours 6 I at 2.75–3.09 Å
I ×8; neighbours 2 Cr at 2.74–3.09 Å, 3 Rb at 3.60–4.08 Å
I ×8; neighbours 2 Cr at 2.75–3.14 Å, 4 Rb at 3.71–4.55 Å
I ×8; neighbours 2 Cr at 2.78 Å, 3 Rb at 3.81–3.96 Å
Volume 188.5 Å³ per formula unit, formation energy -5.15 eV per formula unit

MgCu4H6Cl2O6
Space group P1 (No. 1), 19 atoms in the conventional cell
Cell: a = 5.425 Å, b = 6.033 Å, c = 6.531 Å, α = 99.68 °, β = 93.17 °, γ = 98.73 °
Mg ×1; neighbours 3 O at 2.01–2.08 Å, 2 Cl at 2.46–2.61 Å
Cu ×1; neighbours 3 O at 1.94–2.22 Å
Cu ×1; neighbours 4 O at 1.94–2.12 Å, 2 Cl at 2.87–2.90 Å
Cu ×1; neighbours 4 O at 1.92–2.03 Å, 1 Cl at 2.68 Å
Cu ×1; neighbours 3 O at 1.91–2.29 Å, 1 Cl at 2.81 Å
H ×1; neighbours 1 O at 0.96 Å
H ×1; neighbours 1 O at 0.97 Å
H ×1; neighbours 1 O at 0.97 Å
H ×1; neighbours 1 O at 0.97 Å
H ×1; neighbours 1 O at 0.97 Å
H ×1; neighbours 1 O at 0.97 Å
Cl ×1; neighbours 1 Mg at 2.46 Å, 2 Cu at 2.81–2.87 Å
Cl ×1; neighbours 1 Mg at 2.61 Å, 2 Cu at 2.68–2.90 Å
O ×1; neighbours 1 H at 0.97 Å, 2 Cu at 1.95 Å, 1 Mg at 2.01 Å
O ×1; neighbours 1 H at 0.97 Å, 2 Cu at 2.03–2.12 Å, 1 Mg at 2.08 Å
O ×1; neighbours 1 H at 0.97 Å, 2 Cu at 1.95 Å
O ×1; neighbours 1 H at 0.97 Å, 3 Cu at 1.92–2.29 Å
O ×1; neighbours 1 H at 0.96 Å, 3 Cu at 1.91–2.22 Å
O ×1; neighbours 1 H at 0.97 Å, 2 Cu at 1.96–2.02 Å, 1 Mg at 2.08 Å
Volume 207.5 Å³ per formula unit, formation energy -20.64 eV per formula unit

CsK2Sb
Space group Fm-3m (No. 225), 16 atoms in the conventional cell
Cell: a = 8.521 Å
Cs ×4; neighbours 8 K at 3.69 Å, 6 Sb at 4.26 Å, 12 Cs at 6.03 Å
K ×8; neighbours 4 Sb at 3.69 Å, 4 Cs at 3.69 Å, 6 K at 4.26 Å
Sb ×4; neighbours 8 K at 3.69 Å, 6 Cs at 4.26 Å
Volume 154.7 Å³ per formula unit, formation energy -2.10 eV per formula unit
Same arrangement of atoms: LuPd2Cd, TmHfCo2, TbPd2Cd

MoP2O7
Space group P2_1/c (No. 14), 40 atoms in the conventional cell
Cell: a = 6.860 Å, b = 8.002 Å, c = 9.578 Å, β = 108.55 °
Mo ×4; neighbours 6 O at 1.96–2.08 Å
P ×4; neighbours 4 O at 1.51–1.60 Å
P ×4; neighbours 4 O at 1.51–1.60 Å
O ×4; neighbours 1 P at 1.52 Å, 1 Mo at 1.96 Å
O ×4; neighbours 1 P at 1.52 Å, 1 Mo at 1.99 Å
O ×4; neighbours 1 P at 1.51 Å, 1 Mo at 1.99 Å
O ×4; neighbours 2 P at 1.60 Å
O ×4; neighbours 1 P at 1.52 Å, 1 Mo at 2.00 Å
O ×4; neighbours 1 P at 1.51 Å, 1 Mo at 2.06 Å
O ×4; neighbours 1 P at 1.51 Å, 1 Mo at 2.08 Å
Volume 124.6 Å³ per formula unit, formation energy -22.52 eV per formula unit

LaCrC6N6O5
Space group P2_1/m (No. 11), 38 atoms in the conventional cell
Cell: a = 7.705 Å, b = 13.876 Å, c = 7.967 Å, β = 117.01 °
La ×2; neighbours 6 N at 2.54–2.55 Å, 2 O at 2.77–2.79 Å
Cr ×2; neighbours 6 C at 2.06 Å
C ×4; neighbours 1 N at 1.16 Å, 1 Cr at 2.06 Å
C ×4; neighbours 1 N at 1.16 Å, 1 Cr at 2.07 Å
C ×4; neighbours 1 N at 1.16 Å, 1 Cr at 2.06 Å
N ×4; neighbours 1 C at 1.16 Å, 1 La at 2.55 Å
N ×4; neighbours 1 C at 1.16 Å, 1 La at 2.55 Å
N ×4; neighbours 1 C at 1.16 Å, 1 La at 2.54 Å
O ×4; neighbours 1 O at 1.27 Å
O ×2; neighbours 2 O at 1.27 Å
O ×2; neighbours 1 La at 2.77 Å
O ×2; neighbours 1 La at 2.79 Å
Volume 379.5 Å³ per formula unit, formation energy 5.14 eV per formula unit

Y6Fe23
Space group Fm-3m (No. 225), 116 atoms in the conventional cell
Cell: a = 12.032 Å
Y ×24; neighbours 13 Fe at 2.91–3.51 Å, 4 Y at 3.54 Å
Fe ×4; neighbours 8 Fe at 2.55 Å, 6 Y at 3.51 Å
Fe ×24; neighbours 8 Fe at 2.46–2.63 Å, 4 Y at 3.05 Å
Fe ×32; neighbours 10 Fe at 2.55–2.94 Å, 3 Y at 2.91 Å
Fe ×32; neighbours 9 Fe at 2.46–2.60 Å, 3 Y at 3.02 Å
Volume 435.4 Å³ per formula unit, formation energy -1.10 eV per formula unit
Same arrangement of atoms: Dy6Fe23, Er6Fe23, Hf6Co23, Gd6Mn23

---

# Crystal structure (±1.2 kcal/mol per atom)

### Er2Pd3Al9
Space group Cmcm (No. 63), 56 atoms in the conventional cell
Cell: a = 13.057 Å, b = 7.599 Å, c = 9.367 Å
Er ×8 at 0.1619 0.8325 0.7500
Al ×4 at 0.0000 0.1286 0.7500
Al ×16 at 0.3320 0.6670 0.5779
Al ×8 at 0.0000 0.3323 0.0596
Al ×8 at 0.8949 0.4438 0.7500
Pd ×8 at 0.1716 0.5000 0.5000
Pd ×4 at 0.5000 0.5000 0.5000
Volume 232.3 Å³ per formula unit, formation energy -236 kcal/mol